Crystal structures (calculated, ±1.2 kcal/mol per atom)

### Ba6Co25S27
Space group Pm-3m (No. 221), 58 atoms in the conventional cell
Cell: a = 9.920 Å
Ba ×6 at 0.0000 0.0000 0.6966; neighbours 9 S at 3.01–3.26 Å
Co ×24 at 0.6311 0.8654 0.6311; neighbours 4 S at 2.19–2.24 Å
Co ×1 at 0.5000 0.5000 0.5000; neighbours 6 S at 2.35 Å
S ×1 at 0.0000 0.0000 0.0000; neighbours 6 Ba at 3.01 Å
S ×6 at 0.5000 0.7371 0.5000; neighbours 5 Co at 2.24–2.35 Å
S ×8 at 0.7743 0.7743 0.7743; neighbours 3 Co at 2.20 Å, 3 Ba at 3.26 Å
S ×12 at 0.5000 0.0000 0.7469; neighbours 4 Co at 2.19 Å, 2 Ba at 3.18 Å
Volume 976.3 Å³ per formula unit, formation energy -1134 kcal/mol

---

### BaCoSe2
Space group I-4m2 (No. 119), 8 atoms in the conventional cell
Cell: a = 3.973 Å, c = 13.116 Å
Ba ×2 at 0.0000 0.0000 0.5000; neighbours 8 Se at 3.36 Å
Co ×2 at 0.0000 0.5000 0.2500; neighbours 4 Se at 2.45 Å
Se ×4 at 0.0000 0.0000 0.1404; neighbours 2 Co at 2.45 Å, 4 Ba at 3.36 Å
Volume 103.5 Å³ per formula unit, formation energy -113 kcal/mol

---

### BaCo2Sn8
Space group Cccm (No. 66), 88 atoms in the conventional cell
Cell: a = 10.146 Å, b = 14.974 Å, c = 13.888 Å
Ba ×8 at 0.9483 0.6554 0.0000; neighbours 15 Sn at 3.47–4.21 Å, 2 Co at 4.00 Å, 2 Ba at 4.77–4.92 Å
Co ×16 at 0.9259 0.1464 0.1698; neighbours 7 Sn at 2.53–2.69 Å, 1 Co at 2.69 Å, 1 Ba at 4.00 Å
Sn ×8 at 0.9930 0.0969 0.0000; neighbours 2 Co at 2.56 Å, 5 Sn at 2.90–3.17 Å, 1 Ba at 3.76 Å
Sn ×4 at 0.0000 0.5000 0.2500; neighbours 6 Sn at 3.07–3.10 Å, 4 Ba at 4.21 Å
Sn ×8 at 0.0000 0.2948 0.2500; neighbours 2 Co at 2.60 Å, 7 Sn at 3.07–3.45 Å, 2 Ba at 3.59 Å
Sn ×8 at 0.2500 0.7500 0.1051; neighbours 2 Co at 2.53 Å, 5 Sn at 2.92–3.31 Å, 2 Ba at 3.68 Å
Sn ×16 at 0.1911 0.1521 0.1642; neighbours 2 Co at 2.59–2.69 Å, 6 Sn at 3.06–3.45 Å, 2 Ba at 3.47–3.94 Å
Sn ×16 at 0.7344 0.0402 0.1131; neighbours 1 Co at 2.63 Å, 6 Sn at 3.06–3.35 Å, 2 Ba at 3.72–3.81 Å
Sn ×4 at 0.0000 0.0000 0.2500; neighbours 4 Co at 2.57 Å, 8 Sn at 3.22–3.35 Å
Volume 263.7 Å³ per formula unit, formation energy -70 kcal/mol

---

### Ba2ZnCuCr2F14
Space group C2/c (No. 15), 80 atoms in the conventional cell
Cell: a = 13.839 Å, b = 5.153 Å, c = 14.340 Å, β = 91.17 °
Ba ×8 at 0.6859 0.4342 0.1205; neighbours 12 F at 2.62–3.33 Å
Zn ×4 at 0.5000 0.9482 0.2500; neighbours 6 F at 2.07–2.14 Å
Cr ×8 at 0.6193 0.4900 0.3737; neighbours 6 F at 1.88–1.92 Å
Cu ×4 at 0.5000 0.0000 0.5000; neighbours 6 F at 1.91–2.29 Å
F ×8 at 0.9954 0.8889 0.8372; neighbours 1 Cr at 1.89 Å, 1 Zn at 2.14 Å, 1 Ba at 2.75 Å
F ×8 at 0.6353 0.2147 0.9527; neighbours 1 Cr at 1.91 Å, 1 Cu at 2.29 Å, 2 Ba at 2.74–2.81 Å
F ×8 at 0.7531 0.9072 0.0893; neighbours 1 Cr at 1.88 Å, 3 Ba at 2.65–3.25 Å
F ×8 at 0.5515 0.0650 0.1222; neighbours 1 Cu at 1.91 Å, 1 Zn at 2.07 Å, 1 Ba at 2.66 Å
F ×8 at 0.6702 0.6935 0.2763; neighbours 1 Cr at 1.89 Å, 2 Ba at 2.62–2.75 Å
F ×8 at 0.6117 0.1970 0.2917; neighbours 1 Cr at 1.91 Å, 1 Zn at 2.09 Å, 2 Ba at 2.95–3.33 Å
F ×8 at 0.9235 0.1894 0.5173; neighbours 1 Cr at 1.92 Å, 1 Cu at 1.94 Å, 1 Ba at 2.79 Å
Volume 255.6 Å³ per formula unit, formation energy -1459 kcal/mol

* * *

Crystal structures (±0.03 eV/atom)

BaMgCuYCrO5
Space group Pmm2 (No. 25), 10 atoms in the conventional cell
Cell: a = 3.702 Å, b = 4.255 Å, c = 9.043 Å
Ba ×1 at 0.0000 0.5000 0.8326
Y ×1 at 0.0000 0.5000 0.4242
Mg ×1 at 0.0000 0.0000 0.1105
Cr ×1 at 0.5000 0.0000 0.6231
Cu ×1 at 0.5000 0.0000 0.3345
O ×1 at 0.0000 0.0000 0.6638
O ×1 at 0.5000 0.5000 0.6148
O ×1 at 0.0000 0.0000 0.3279
O ×1 at 0.5000 0.5000 0.2816
O ×1 at 0.5000 0.0000 0.9998
Volume 142.4 Å³ per formula unit, formation energy -2.219 eV/atom

BaMgCuYCrO5
Space group Amm2 (No. 38), 20 atoms in the conventional cell
Cell: a = 3.571 Å, b = 4.096 Å, c = 19.117 Å
Ba ×2 at 0.5000 0.0000 0.0123
Y ×2 at 0.5000 0.5000 0.3068
Mg ×2 at 0.0000 0.0000 0.2214
Cr ×2 at 0.0000 0.5000 0.1191
Cu ×2 at 0.0000 0.0000 0.4088
O ×2 at 0.0000 0.0000 0.1197
O ×2 at 0.0000 0.5000 0.2263
O ×2 at 0.0000 0.5000 0.3837
O ×2 at 0.5000 0.0000 0.2726
O ×2 at 0.0000 0.5000 0.0154
Volume 139.8 Å³ per formula unit, formation energy -2.574 eV/atom